## Relaxed crystal structure (calculated, ±1.5 kcal/mol per atom)

### UIrSi3
Space group I4mm (No. 107), 10 atoms in the conventional cell
Cell: a = 4.166 Å, c = 9.686 Å
U ×2; neighbours 12 Si at 3.06–3.33 Å, 5 Ir at 3.31–3.33 Å, 4 U at 4.17 Å
Si ×2; neighbours 1 Ir at 2.32 Å, 4 Si at 2.53 Å, 4 U at 3.06 Å
Si ×4; neighbours 2 Ir at 2.35 Å, 2 Si at 2.53 Å, 4 U at 3.07–3.33 Å
Ir ×2; neighbours 5 Si at 2.32–2.35 Å, 5 U at 3.31–3.33 Å
Volume 84.1 Å³ per formula unit, formation energy −73 kcal/mol